## Relaxed crystal structure (computed, ±0.03 eV/atom)

### C2N2S3
Space group Pnma (No. 62), 28 atoms in the conventional cell
Cell: a = 9.930 Å, b = 12.581 Å, c = 4.206 Å
C ×8 at 0.7970 0.1097 0.4803
S ×4 at 0.0253 0.2500 0.4797
S ×8 at 0.9395 0.1198 0.2598
N ×8 at 0.6978 0.1008 0.6248
Volume 131.3 Å³ per formula unit, formation energy 0.433 eV/atom